## Crystal structure (calculated, ±0.03 eV per atom)

### BeP2O6
Space group C222_1 (No. 20), 72 atoms in the conventional cell
Cell: a = 9.854 Å, b = 10.134 Å, c = 8.994 Å
Be ×8 at 0.2615 0.0943 0.2914; neighbours 4 O at 1.59–1.62 Å
P ×4 at 0.9447 0.0000 0.0000; neighbours 4 O at 1.48–1.58 Å
P ×8 at 0.3779 0.7325 0.4622; neighbours 4 O at 1.47–1.59 Å
P ×4 at 0.5000 0.9103 0.2500; neighbours 4 O at 1.48–1.59 Å
O ×8 at 0.5442 0.3836 0.0405; neighbours 2 P at 1.57 Å
O ×8 at 0.6778 0.1858 0.0820; neighbours 1 P at 1.47 Å, 1 Be at 1.59 Å
O ×8 at 0.6298 0.0173 0.7411; neighbours 1 P at 1.48 Å, 1 Be at 1.62 Å
O ×8 at 0.7815 0.8174 0.6503; neighbours 1 P at 1.48 Å, 1 Be at 1.61 Å
O ×8 at 0.8715 0.0258 0.1402; neighbours 1 P at 1.48 Å, 1 Be at 1.61 Å
O ×8 at 0.5003 0.8113 0.1130; neighbours 2 P at 1.59 Å
Volume 112.3 Å³ per formula unit, formation energy -23.70 eV per formula unit

* * *

## Crystal structures (±0.03 eV/atom)

### Be2PbP2O8
Space group P2_1/c (No. 14), 52 atoms in the conventional cell
Cell: a = 8.052 Å, b = 8.994 Å, c = 8.344 Å, β = 90.10 °
Be ×4 at 0.4233 0.1939 0.9363
Be ×4 at 0.9279 0.4184 0.7279
P ×4 at 0.4363 0.9135 0.7677
P ×4 at 0.0661 0.1965 0.9329
Pb ×4 at 0.2434 0.5942 0.8928
O ×4 at 0.4830 0.0740 0.8024
O ×4 at 0.4432 0.8158 0.9169
O ×4 at 0.2589 0.8980 0.6979
O ×4 at 0.4445 0.3611 0.8638
O ×4 at 0.0480 0.3574 0.8709
O ×4 at 0.0633 0.8210 0.9327
O ×4 at 0.9801 0.5887 0.7033
O ×4 at 0.2385 0.1671 0.9967
Volume 151.1 Å³ per formula unit, formation energy -2.647 eV/atom

---

### RbBePO4
Space group Pna2_1 (No. 33), 28 atoms in the conventional cell
Cell: a = 8.535 Å, b = 8.564 Å, c = 4.976 Å
Rb ×4 at 0.4970 0.7949 0.5088
Be ×4 at 0.8209 0.9111 0.0008
P ×4 at 0.6861 0.5834 0.9994
O ×4 at 0.7591 0.9589 0.2975
O ×4 at 0.5090 0.5974 0.9962
O ×4 at 0.7437 0.5374 0.2806
O ×4 at 0.7428 0.2398 0.4181
Volume 90.9 Å³ per formula unit, formation energy -2.838 eV/atom

---

### RbBe2P3O10
Space group C2/c (No. 15), 64 atoms in the conventional cell
Cell: a = 12.145 Å, b = 8.659 Å, c = 8.886 Å, β = 117.53 °
Rb ×4 at 0.0000 0.6994 0.7500
Be ×8 at 0.7572 0.4572 0.4390
P ×8 at 0.8183 0.6864 0.2553
P ×4 at 0.0000 0.1159 0.7500
O ×8 at 0.8307 0.4318 0.6397
O ×8 at 0.7755 0.6886 0.8367
O ×8 at 0.0479 0.7738 0.1513
O ×8 at 0.3935 0.4758 0.1233
O ×8 at 0.1934 0.3833 0.5984
Volume 207.2 Å³ per formula unit, formation energy -2.764 eV/atom